# Relaxed crystal structure (calculated, ±0.05 eV per atom)

### ZnH9C4N3O6
Space group Pnna (No. 52), 92 atoms in the conventional cell
Cell: a = 8.212 Å, b = 11.578 Å, c = 8.928 Å
Zn ×4 at 0.2361 0.7500 0.2500; neighbours 6 O at 2.08–2.12 Å
H ×4 at 0.2500 0.5000 0.3185; neighbours 1 C at 1.09 Å
H ×8 at 0.1063 0.2858 0.9296; neighbours 1 C at 1.10 Å
H ×8 at 0.8330 0.4198 0.0704; neighbours 1 N at 1.02 Å
H ×8 at 0.9268 0.3788 0.2415; neighbours 1 N at 1.01 Å
H ×8 at 0.8155 0.4398 0.4627; neighbours 1 N at 1.02 Å
C ×4 at 0.2500 0.5000 0.1964; neighbours 1 H at 1.09 Å, 2 O at 1.26 Å
C ×8 at 0.0317 0.2194 0.9845; neighbours 1 H at 1.10 Å, 2 O at 1.25 Å
C ×4 at 0.2500 0.5000 0.7426; neighbours 3 N at 1.32 Å
N ×8 at 0.8463 0.4276 0.1830; neighbours 2 H at 1.01 Å, 1 C at 1.33 Å
N ×4 at 0.2500 0.5000 0.5943; neighbours 2 H at 1.02 Å, 1 C at 1.32 Å
O ×8 at 0.7636 0.4046 0.8696; neighbours 1 C at 1.26 Å, 1 Zn at 2.08 Å
O ×8 at 0.9136 0.1775 0.9132; neighbours 1 C at 1.26 Å, 1 Zn at 2.08 Å
O ×8 at 0.0688 0.1898 0.1154; neighbours 1 C at 1.25 Å, 1 Zn at 2.12 Å
Volume 212.2 Å³ per formula unit, formation energy −18.16 eV per formula unit